## Relaxed crystal structure (computed, ±0.03 eV per atom)

### Na2MnFeF7
Space group Imma (No. 74), 44 atoms in the conventional cell
Cell: a = 7.326 Å, b = 10.504 Å, c = 7.531 Å
Na ×4; neighbours 8 F at 2.21–2.80 Å
Na ×4; neighbours 8 F at 2.52–2.75 Å
Mn ×4; neighbours 6 F at 2.04–2.07 Å
Fe ×4; neighbours 6 F at 1.92–1.96 Å
F ×8; neighbours 1 Fe at 1.96 Å, 3 Na at 2.21–2.52 Å
F ×16; neighbours 1 Fe at 1.92 Å, 1 Mn at 2.07 Å, 2 Na at 2.58–2.75 Å
F ×4; neighbours 2 Mn at 2.04 Å, 2 Na at 2.80 Å
Volume 144.9 Å³ per formula unit, formation energy -31.55 eV per formula unit

---

## Relaxed crystal structures (±0.05 eV/atom)

CsBC3NOF9
Space group P2_1/c (No. 14), 64 atoms in the conventional cell
Cell: a = 7.218 Å, b = 14.962 Å, c = 9.018 Å, β = 112.13 °
Cs ×4; neighbours 2 O at 2.99–3.11 Å, 10 F at 3.03–3.63 Å
B ×4; neighbours 1 N at 1.58 Å, 3 C at 1.64 Å
C ×4; neighbours 3 F at 1.34 Å, 1 B at 1.65 Å
C ×4; neighbours 3 F at 1.35 Å, 1 B at 1.64 Å
C ×4; neighbours 3 F at 1.34–1.36 Å, 1 B at 1.65 Å
N ×4; neighbours 1 O at 1.28 Å, 1 N at 1.29 Å, 1 B at 1.58 Å
O ×4; neighbours 1 N at 1.28 Å, 2 Cs at 2.99–3.11 Å
F ×4; neighbours 1 C at 1.34 Å, 1 Cs at 3.13 Å
F ×4; neighbours 1 C at 1.36 Å, 1 Cs at 3.14 Å
F ×4; neighbours 1 C at 1.36 Å, 1 Cs at 3.03 Å
F ×4; neighbours 1 C at 1.36 Å, 1 Cs at 3.08 Å
F ×4; neighbours 1 C at 1.35 Å, 2 Cs at 3.21–3.63 Å
F ×4; neighbours 1 C at 1.35 Å, 1 Cs at 3.12 Å
F ×4; neighbours 1 C at 1.34 Å, 1 Cs at 3.17 Å
F ×4; neighbours 1 C at 1.35 Å, 1 Cs at 3.53 Å
F ×4; neighbours 1 C at 1.35 Å, 1 Cs at 3.24 Å
Volume 225.5 Å³ per formula unit, formation energy -1.590 eV/atom

SmCr4Al8
Space group I4/mmm (No. 139), 26 atoms in the conventional cell
Cell: a = 8.965 Å, c = 5.075 Å
Sm ×2; neighbours 12 Al at 3.04–3.24 Å, 8 Cr at 3.41 Å
Al ×8; neighbours 4 Cr at 2.70 Å, 5 Al at 2.74–2.88 Å, 1 Sm at 3.04 Å
Al ×8; neighbours 4 Cr at 2.59 Å, 6 Al at 2.74–2.86 Å, 2 Sm at 3.24 Å
Cr ×8; neighbours 2 Cr at 2.54 Å, 8 Al at 2.59–2.70 Å, 2 Sm at 3.41 Å
Volume 204.0 Å³ per formula unit, formation energy -0.220 eV/atom
Same arrangement of atoms: PrCr4Al8, LuCr4Al8, TbCu4Al8, NpCr4Al8